Relaxed crystal structures (calculated, machine-learned potential, ±0.03 eV per atom)

MgGaMo4O7
Space group Imma (No. 74), 52 atoms in the conventional cell
Cell: a = 5.700 Å, b = 6.025 Å, c = 16.609 Å
Mg ×4; neighbours 6 O at 2.05–2.07 Å
Ga ×4; neighbours 4 O at 1.81–1.86 Å
Mo ×8; neighbours 5 O at 2.07–2.15 Å, 5 Mo at 2.61–2.76 Å
Mo ×8; neighbours 4 O at 2.02–2.16 Å, 7 Mo at 2.72–2.85 Å
O ×8; neighbours 1 Ga at 1.81 Å, 2 Mg at 2.05 Å, 1 Mo at 2.15 Å
O ×8; neighbours 1 Ga at 1.86 Å, 3 Mo at 2.07–2.09 Å
O ×8; neighbours 3 Mo at 2.02–2.07 Å, 1 Mg at 2.07 Å
O ×4; neighbours 4 Mo at 2.16 Å
Volume 142.6 Å³ per formula unit, formation energy -26.56 eV per formula unit

---

Mg2Ga3MoS8
Space group R-3m (No. 166), 42 atoms in the conventional cell
Cell: a = 7.237 Å, c = 17.993 Å
Mg ×6; neighbours 4 S at 2.42 Å
Ga ×9; neighbours 6 S at 2.46 Å
Mo ×3; neighbours 6 S at 2.48 Å
S ×18; neighbours 1 Mg at 2.42 Å, 2 Ga at 2.46 Å, 1 Mo at 2.48 Å
S ×6; neighbours 1 Mg at 2.42 Å, 3 Ga at 2.46 Å
Volume 272.0 Å³ per formula unit, formation energy -13.63 eV per formula unit
Same arrangement of atoms: Mg2Co3MnS8, Cu2NiMn3O8, Mg2Ni3TiS8, Mg2Mn3CrS8

---

Mg2GaMo3S8
Space group R3m (No. 160), 42 atoms in the conventional cell
Cell: a = 6.976 Å, c = 18.583 Å
Mg ×3; neighbours 4 S at 2.43 Å
Mg ×3; neighbours 4 S at 2.31–2.44 Å
Ga ×3; neighbours 6 S at 2.38–2.53 Å
Mo ×9; neighbours 6 S at 2.35–2.63 Å, 2 Mo at 2.88 Å
S ×3; neighbours 1 Mg at 2.44 Å, 3 Mo at 2.63 Å
S ×9; neighbours 1 Mg at 2.31 Å, 2 Mo at 2.37 Å, 1 Ga at 2.53 Å
S ×9; neighbours 1 Ga at 2.38 Å, 1 Mg at 2.43 Å, 2 Mo at 2.56 Å
S ×3; neighbours 3 Mo at 2.35 Å, 1 Mg at 2.44 Å
Volume 260.9 Å³ per formula unit, formation energy -13.74 eV per formula unit
Same arrangement of atoms: Mg2AlMo3S8, Mg2CrMo3S8, Mg2NiMo3S8, Mg2CrW3S8

---

NaMg14GaO16
Space group P4/mmm (No. 123), 32 atoms in the conventional cell
Cell: a = 8.397 Å, c = 4.214 Å
Na ×1; neighbours 6 O at 2.11–2.24 Å
Mg ×2; neighbours 6 O at 1.96–2.22 Å
Mg ×4; neighbours 6 O at 2.06–2.14 Å
Mg ×4; neighbours 6 O at 2.07–2.13 Å
Mg ×4; neighbours 6 O at 2.06–2.15 Å
Ga ×1; neighbours 6 O at 1.98–2.11 Å
O ×4; neighbours 5 Mg at 1.96–2.11 Å, 1 Na at 2.24 Å
O ×4; neighbours 1 Ga at 1.98 Å, 5 Mg at 2.11–2.22 Å
O ×4; neighbours 6 Mg at 2.08–2.12 Å
O ×1; neighbours 4 Mg at 2.06 Å, 2 Na at 2.11 Å
O ×2; neighbours 6 Mg at 2.07–2.14 Å
O ×1; neighbours 2 Ga at 2.11 Å, 4 Mg at 2.13 Å
Volume 297.1 Å³ per formula unit, formation energy -94.90 eV per formula unit
Same arrangement of atoms: SrMg14CoO16, KMg14YO16, Mg14ZnYO16, Mg14CdTiO16